Relaxed crystal structures (computed, ±5 kJ/mol per atom)

SrCaI4
Space group C2/c (No. 15), 24 atoms in the conventional cell
Cell: a = 10.103 Å, b = 14.595 Å, c = 7.558 Å, β = 125.63 °
Sr ×4 at 0.5000 0.1363 0.2500; neighbours 8 I at 3.34–3.46 Å
Ca ×4 at 0.5000 0.4991 0.7500; neighbours 8 I at 3.22–3.38 Å
I ×8 at 0.8002 0.4403 0.2333; neighbours 2 Ca at 3.22 Å, 2 Sr at 3.37–3.46 Å
I ×8 at 0.3814 0.3222 0.9148; neighbours 2 Ca at 3.34–3.38 Å, 2 Sr at 3.34–3.42 Å
Volume 226.5 Å³ per formula unit, formation energy -1064 kJ/mol

---

InC6N9
Space group Cmcm (No. 63), 64 atoms in the conventional cell
Cell: a = 7.283 Å, b = 11.573 Å, c = 10.565 Å
In ×4 at 0.5000 0.2921 0.2500; neighbours 7 N at 2.21–2.97 Å
C ×8 at 0.3459 0.6045 0.2500; neighbours 2 N at 1.17–1.30 Å
C ×16 at 0.8460 0.6387 0.9341; neighbours 2 N at 1.17–1.29 Å
N ×4 at 0.5000 0.5485 0.2500; neighbours 2 C at 1.30 Å, 1 In at 2.97 Å
N ×8 at 0.2010 0.6473 0.2500; neighbours 1 C at 1.17 Å, 1 In at 2.22 Å
N ×8 at 0.5000 0.1392 0.9952; neighbours 2 C at 1.29 Å
N ×16 at 0.7002 0.6393 0.8884; neighbours 1 C at 1.17 Å, 1 In at 2.21 Å
Volume 222.6 Å³ per formula unit, formation energy 662 kJ/mol

---

Cs2CuAuCl6
Space group I4/mmm (No. 139), 20 atoms in the conventional cell
Cell: a = 7.177 Å, c = 10.637 Å
Cs ×4 at 0.5000 0.0000 0.2500; neighbours 12 Cl at 3.62–3.68 Å
Cu ×2 at 0.5000 0.5000 0.0000; neighbours 6 Cl at 2.15–2.76 Å
Au ×2 at 0.0000 0.0000 0.0000; neighbours 4 Cl at 2.31 Å
Cl ×8 at 0.2277 0.2277 0.0000; neighbours 1 Au at 2.31 Å, 1 Cu at 2.76 Å, 4 Cs at 3.68 Å
Cl ×4 at 0.0000 0.0000 0.2974; neighbours 1 Cu at 2.15 Å, 4 Cs at 3.62 Å
Volume 274.0 Å³ per formula unit, formation energy -1273 kJ/mol

---

PrCu4P2
Space group Pnnm (No. 58), 42 atoms in the conventional cell
Cell: a = 10.928 Å, b = 14.619 Å, c = 3.873 Å
Pr ×4 at 0.6231 0.7267 0.5000; neighbours 7 P at 2.90–3.82 Å, 11 Cu at 3.08–3.40 Å, 3 Pr at 3.87–4.22 Å
Pr ×2 at 0.5000 0.0000 0.5000; neighbours 6 P at 2.95 Å, 10 Cu at 3.11–3.26 Å, 4 Pr at 3.87–4.22 Å
Cu ×4 at 0.5680 0.4361 0.5000; neighbours 9 Cu at 2.39–2.73 Å, 2 P at 2.45 Å, 1 Pr at 3.17 Å
Cu ×4 at 0.9008 0.0528 0.5000; neighbours 2 P at 2.38 Å, 8 Cu at 2.58–2.67 Å, 2 Pr at 3.21 Å
Cu ×4 at 0.0759 0.3319 0.5000; neighbours 4 P at 2.42–2.48 Å, 3 Cu at 2.61–2.80 Å, 5 Pr at 3.24–3.40 Å
Cu ×4 at 0.7650 0.5348 0.5000; neighbours 3 P at 2.40–2.45 Å, 6 Cu at 2.59–2.66 Å, 3 Pr at 3.21–3.26 Å
Cu ×4 at 0.2415 0.0884 0.5000; neighbours 3 P at 2.31–2.40 Å, 7 Cu at 2.58–2.77 Å, 2 Pr at 3.08–3.11 Å
Cu ×4 at 0.6722 0.2860 0.5000; neighbours 4 P at 2.33–2.58 Å, 5 Cu at 2.47–2.80 Å, 3 Pr at 3.08–3.23 Å
P ×4 at 0.8668 0.3854 0.5000; neighbours 5 Cu at 2.40–2.58 Å, 4 Pr at 2.95–3.02 Å
P ×4 at 0.0577 0.1661 0.5000; neighbours 7 Cu at 2.31–2.45 Å, 3 Pr at 2.90–3.82 Å
P ×4 at 0.7074 0.1290 0.5000; neighbours 6 Cu at 2.33–2.48 Å, 3 Pr at 2.95–3.04 Å
Volume 103.1 Å³ per formula unit, formation energy -426 kJ/mol

---

K2InCl5O
Space group Pnma (No. 62), 36 atoms in the conventional cell
Cell: a = 12.576 Å, b = 9.918 Å, c = 7.323 Å
K ×8 at 0.1444 0.9914 0.6432; neighbours 9 Cl at 3.17–3.61 Å
In ×4 at 0.3866 0.2500 0.7123; neighbours 1 O at 2.31 Å, 5 Cl at 2.45–2.56 Å
Cl ×4 at 0.2910 0.2500 0.4036; neighbours 1 In at 2.56 Å, 4 K at 3.17–3.61 Å
Cl ×4 at 0.2226 0.2500 0.8916; neighbours 1 In at 2.45 Å, 4 K at 3.29–3.45 Å
Cl ×4 at 0.5080 0.2500 0.9748; neighbours 1 In at 2.46 Å, 4 K at 3.20–3.31 Å
Cl ×8 at 0.4004 0.0039 0.6951; neighbours 1 In at 2.45 Å, 3 K at 3.24–3.33 Å
O ×4 at 0.4889 0.2500 0.4499; neighbours 1 In at 2.31 Å
Volume 228.4 Å³ per formula unit, formation energy -1193 kJ/mol

---

Cu2Dy2O5
Space group Pnma (No. 62), 36 atoms in the conventional cell
Cell: a = 6.202 Å, b = 11.138 Å, c = 7.138 Å
Dy ×8 at 0.7476 0.9753 0.3806; neighbours 7 O at 2.25–2.51 Å
Cu ×4 at 0.5722 0.2500 0.6488; neighbours 4 O at 1.85–2.02 Å
Cu ×4 at 0.5871 0.2500 0.1193; neighbours 3 O at 1.84–1.94 Å
O ×8 at 0.5653 0.4138 0.1446; neighbours 1 Cu at 1.84 Å, 3 Dy at 2.32–2.37 Å
O ×8 at 0.6011 0.4134 0.6102; neighbours 1 Cu at 1.85 Å, 3 Dy at 2.25–2.27 Å
O ×4 at 0.7500 0.2500 0.8866; neighbours 3 Cu at 1.94–2.02 Å, 2 Dy at 2.51 Å
Volume 123.3 Å³ per formula unit, formation energy -2170 kJ/mol

---

SmZr6P9O36
Space group P-3c1 (No. 165), 104 atoms in the conventional cell
Cell: a = 8.805 Å, c = 22.769 Å
Sm ×2 at 0.0000 0.0000 0.5000; neighbours 6 O at 2.39 Å
Zr ×4 at 0.3333 0.6667 0.5290; neighbours 6 O at 2.04–2.10 Å
Zr ×4 at 0.0000 0.0000 0.6498; neighbours 6 O at 1.99–2.20 Å
Zr ×4 at 0.3333 0.6667 0.8123; neighbours 6 O at 2.03–2.08 Å
P ×12 at 0.3749 0.3205 0.5792; neighbours 4 O at 1.51–1.57 Å
P ×6 at 0.2919 0.0000 0.7500; neighbours 4 O at 1.50–1.54 Å
O ×12 at 0.4543 0.2895 0.5242; neighbours 1 P at 1.52 Å, 1 Zr at 2.10 Å
O ×12 at 0.3727 0.4917 0.5759; neighbours 1 P at 1.52 Å, 1 Zr at 2.04 Å
O ×12 at 0.1803 0.1661 0.5805; neighbours 1 P at 1.57 Å, 1 Zr at 2.20 Å, 1 Sm at 2.39 Å
O ×12 at 0.0311 0.2047 0.6962; neighbours 1 P at 1.54 Å, 1 Zr at 1.99 Å
O ×12 at 0.4668 0.3151 0.6344; neighbours 1 P at 1.51 Å, 1 Zr at 2.08 Å
O ×12 at 0.4688 0.1599 0.7403; neighbours 1 P at 1.50 Å, 1 Zr at 2.03 Å
Volume 764.4 Å³ per formula unit, formation energy -15540 kJ/mol
Same arrangement of atoms: CeZr6P9O36, DyZr6P9O36, EuZr6P9O36, PrZr6P9O36

---

SmRe3
Space group Fm-3m (No. 225), 16 atoms in the conventional cell
Cell: a = 6.447 Å
Sm ×4 at 0.0000 0.0000 0.0000; neighbours 14 Re at 2.79–3.22 Å, 12 Sm at 4.56 Å
Re ×8 at 0.2500 0.7500 0.7500; neighbours 10 Re at 2.79–3.22 Å, 4 Sm at 2.79 Å
Re ×4 at 0.0000 0.0000 0.5000; neighbours 8 Re at 2.79 Å, 6 Sm at 3.22 Å
Volume 67.0 Å³ per formula unit, formation energy 161 kJ/mol